# Relaxed crystal structures (computed, ±5 kJ/mol per atom)

BaNdZr2O6
Space group P4/mmm (No. 123), 40 atoms in the conventional cell
Cell: a = 8.301 Å, c = 8.278 Å
Ba ×2 at 0.0000 0.5000 0.5000; neighbours 12 O at 2.82–3.07 Å
Ba ×1 at 0.5000 0.5000 0.5000; neighbours 12 O at 2.81–3.24 Å
Ba ×1 at 0.0000 0.0000 0.0000; neighbours 12 O at 2.80–3.25 Å
Nd ×1 at 0.0000 0.0000 0.5000; neighbours 12 O at 2.63–3.13 Å
Nd ×2 at 0.0000 0.5000 0.0000; neighbours 12 O at 2.74–3.05 Å
Nd ×1 at 0.5000 0.5000 0.0000; neighbours 12 O at 2.62–3.05 Å
Zr ×8 at 0.7496 0.7496 0.2483; neighbours 6 O at 2.08–2.11 Å
O ×8 at 0.7498 0.5000 0.2700; neighbours 2 Zr at 2.08 Å, 2 Ba at 2.81 Å, 2 Nd at 3.05 Å
O ×8 at 0.7451 0.0000 0.2221; neighbours 2 Zr at 2.09 Å, 2 Nd at 2.74–3.13 Å, 2 Ba at 2.80–3.07 Å
O ×4 at 0.7233 0.7233 0.0000; neighbours 2 Zr at 2.08 Å, 3 Nd at 2.62–2.95 Å, 1 Ba at 3.25 Å
O ×4 at 0.7762 0.7762 0.5000; neighbours 2 Zr at 2.11 Å, 1 Nd at 2.63 Å, 3 Ba at 2.95–3.24 Å
Volume 142.6 Å³ per formula unit, formation energy -3411 kJ/mol

MoTe2Cl4O
Space group P2_1/c (No. 14), 32 atoms in the conventional cell
Cell: a = 10.626 Å, b = 6.696 Å, c = 15.842 Å, β = 131.89 °
Te ×4 at 0.8545 0.2746 0.4288; neighbours 2 Te at 2.68 Å
Te ×4 at 0.9387 0.5707 0.3602; neighbours 2 Te at 2.68 Å
Mo ×4 at 0.5876 0.7965 0.4574; neighbours 1 O at 1.65 Å, 5 Cl at 2.33–2.75 Å
Cl ×4 at 0.7001 0.3037 0.6806; neighbours 1 Mo at 2.38 Å
Cl ×4 at 0.8474 0.9781 0.5873; neighbours 1 Mo at 2.40 Å
Cl ×4 at 0.5843 0.8721 0.3125; neighbours 1 Mo at 2.33 Å
Cl ×4 at 0.4502 0.1722 0.4089; neighbours 2 Mo at 2.41–2.75 Å
O ×4 at 0.6708 0.5701 0.4956; neighbours 1 Mo at 1.65 Å
Volume 209.8 Å³ per formula unit, formation energy -707 kJ/mol

LiTb3
Space group P6_3/mmc (No. 194), 8 atoms in the conventional cell
Cell: a = 6.918 Å, c = 5.570 Å
Li ×2 at 0.3333 0.6667 0.7500; neighbours 12 Tb at 3.41–3.46 Å
Tb ×6 at 0.1685 0.3369 0.2500; neighbours 4 Li at 3.41–3.46 Å, 8 Tb at 3.42–3.50 Å
Volume 115.4 Å³ per formula unit, formation energy 71 kJ/mol